## Relaxed crystal structure (calculated, from a machine-learned potential, ±0.05 eV per atom)

### Li2HN
Space group Pnma (No. 62), 16 atoms in the conventional cell
Cell: a = 7.634 Å, b = 3.565 Å, c = 4.829 Å
Li ×4 at 0.1031 0.7500 0.5333; neighbours 4 N at 2.10–2.26 Å
Li ×4 at 0.2002 0.7500 0.0826; neighbours 3 N at 1.88–2.06 Å
H ×4 at 0.4258 0.7500 0.5991; neighbours 1 N at 1.03 Å
N ×4 at 0.3541 0.7500 0.7795; neighbours 1 H at 1.03 Å, 7 Li at 1.88–2.26 Å
Volume 32.9 Å³ per formula unit, formation energy -2.24 eV per formula unit

---

## Relaxed crystal structures (±5 kJ/mol per atom)

NaLi4H10N5
Space group I-4 (No. 82), 160 atoms in the conventional cell
Cell: a = 4.972 Å, c = 55.939 Å
Na ×4 at 0.5000 0.5000 0.9034; neighbours 4 N at 2.45 Å
Na ×4 at 0.0000 0.0000 0.8011; neighbours 4 N at 2.46 Å
Li ×4 at 0.5000 0.5000 0.8545; neighbours 4 N at 2.07–2.16 Å
Li ×4 at 0.0000 0.0000 0.7523; neighbours 4 N at 2.07–2.16 Å
Li ×4 at 0.5000 0.5000 0.6501; neighbours 4 N at 2.07–2.16 Å
Li ×4 at 0.0000 0.0000 0.5474; neighbours 4 N at 2.08–2.22 Å
Li ×4 at 0.5000 0.5000 0.4560; neighbours 4 N at 2.04–2.14 Å
Li ×4 at 0.0000 0.5000 0.4549; neighbours 4 N at 2.04 Å
Li ×4 at 0.0000 0.5000 0.8522; neighbours 4 N at 2.04 Å
Li ×2 at 0.5000 0.0000 0.7500; neighbours 4 N at 2.04 Å
Li ×2 at 0.5000 0.5000 0.5000; neighbours 4 N at 2.19 Å
H ×8 at 0.6765 0.0756 0.8750; neighbours 1 N at 1.02 Å
H ×8 at 0.1765 0.5756 0.7728; neighbours 1 N at 1.02 Å
H ×8 at 0.6768 0.0756 0.6706; neighbours 1 N at 1.02 Å
H ×8 at 0.1756 0.5788 0.5686; neighbours 1 N at 1.02 Å
H ×8 at 0.6661 0.0837 0.4770; neighbours 1 N at 1.02 Å
H ×8 at 0.9046 0.2557 0.8868; neighbours 1 N at 1.02 Å
H ×8 at 0.4047 0.7560 0.7846; neighbours 1 N at 1.02 Å
H ×8 at 0.9049 0.2565 0.6823; neighbours 1 N at 1.02 Å
H ×8 at 0.4036 0.7622 0.5801; neighbours 1 N at 1.02 Å
H ×8 at 0.8874 0.2664 0.4896; neighbours 1 N at 1.02 Å
N ×8 at 0.7677 0.2578 0.8732; neighbours 2 H at 1.02 Å, 3 Li at 2.04–2.16 Å, 1 Na at 2.46 Å
N ×8 at 0.2677 0.7579 0.7709; neighbours 2 H at 1.02 Å, 3 Li at 2.04–2.16 Å, 1 Na at 2.46 Å
N ×8 at 0.7678 0.2579 0.6687; neighbours 2 H at 1.02 Å, 3 Li at 2.04–2.16 Å, 1 Na at 2.46 Å
N ×8 at 0.2667 0.7608 0.5665; neighbours 2 H at 1.02 Å, 3 Li at 2.05–2.14 Å, 1 Na at 2.45 Å
N ×8 at 0.7553 0.2674 0.4756; neighbours 2 H at 1.02 Å, 4 Li at 2.04–2.22 Å
Volume 172.8 Å³ per formula unit, formation energy -980 kJ/mol

---

Na2LiH6N3
Space group P4_2/m (No. 84), 48 atoms in the conventional cell
Cell: a = 6.182 Å, c = 10.885 Å
Na ×4 at 0.5000 0.0000 0.6418; neighbours 6 N at 2.50–2.84 Å
Na ×2 at 0.0000 0.0000 0.7500; neighbours 4 N at 2.50 Å
Na ×2 at 0.5000 0.5000 0.0000; neighbours 6 N at 2.69–2.75 Å
Li ×4 at 0.1525 0.1425 0.0000; neighbours 4 N at 2.01–2.28 Å
H ×8 at 0.6644 0.6637 0.7739; neighbours 1 N at 1.02 Å
H ×8 at 0.8443 0.4450 0.3579; neighbours 1 N at 1.02 Å
H ×8 at 0.7434 0.1908 0.9264; neighbours 1 N at 1.02 Å
N ×8 at 0.7016 0.7763 0.1610; neighbours 2 H at 1.02 Å, 1 Li at 2.03 Å, 4 Na at 2.50–2.84 Å
N ×4 at 0.1612 0.7734 0.0000; neighbours 2 H at 1.02 Å, 2 Li at 2.01–2.28 Å, 3 Na at 2.50–2.69 Å
Volume 104.0 Å³ per formula unit, formation energy -509 kJ/mol

---

LiH2N3O
Space group P6_3/mcm (No. 193), 42 atoms in the conventional cell
Cell: a = 9.166 Å, c = 5.451 Å
Li ×4 at 0.6667 0.3333 0.5000; neighbours 6 N at 2.19 Å
Li ×2 at 0.0000 0.0000 0.5000; neighbours 6 O at 2.12 Å
H ×12 at 0.8083 0.7101 0.2500; neighbours 1 O at 0.97 Å
N ×6 at 0.5937 0.5937 0.7500; neighbours 2 N at 1.17 Å
N ×12 at 0.6697 0.5218 0.7500; neighbours 1 N at 1.17 Å, 2 Li at 2.19 Å
O ×6 at 0.8225 0.8225 0.2500; neighbours 2 H at 0.97 Å, 2 Li at 2.12 Å
Volume 66.1 Å³ per formula unit, formation energy -330 kJ/mol

---

LiH8P2NO8
Space group P2_1/c (No. 14), 80 atoms in the conventional cell
Cell: a = 7.715 Å, b = 12.675 Å, c = 7.490 Å, β = 102.22 °
Li ×4 at 0.8342 0.3985 0.8077; neighbours 4 O at 1.91–1.97 Å
P ×4 at 0.8141 0.1626 0.9131; neighbours 4 O at 1.50–1.58 Å
P ×4 at 0.2432 0.4208 0.9613; neighbours 4 O at 1.50–1.59 Å
H ×4 at 0.3105 0.0471 0.9683; neighbours 1 N at 1.03 Å
H ×4 at 0.4967 0.1192 0.9924; neighbours 1 N at 1.03 Å
H ×4 at 0.3165 0.1487 0.8291; neighbours 1 N at 1.02 Å
H ×4 at 0.3149 0.1710 0.0472; neighbours 1 N at 1.02 Å
H ×4 at 0.7312 0.1814 0.6231; neighbours 1 O at 0.99 Å
H ×4 at 0.9609 0.0422 0.8054; neighbours 1 O at 1.00 Å
H ×4 at 0.0790 0.3002 0.0453; neighbours 1 O at 0.99 Å
H ×4 at 0.5006 0.4275 0.8858; neighbours 1 O at 1.00 Å
N ×4 at 0.3599 0.1217 0.9596; neighbours 4 H at 1.02 Å
O ×4 at 0.6764 0.1596 0.7249; neighbours 1 H at 0.99 Å, 1 P at 1.58 Å
O ×4 at 0.9865 0.1086 0.8795; neighbours 1 H at 1.00 Å, 1 P at 1.56 Å
O ×4 at 0.7303 0.1028 0.0465; neighbours 1 P at 1.50 Å, 1 Li at 1.95 Å
O ×4 at 0.8624 0.2751 0.9707; neighbours 1 P at 1.51 Å, 1 Li at 1.97 Å
O ×4 at 0.3144 0.5064 0.0953; neighbours 1 P at 1.50 Å, 1 Li at 1.91 Å
O ×4 at 0.2070 0.3187 0.0725; neighbours 1 H at 0.99 Å, 1 P at 1.59 Å
O ×4 at 0.0746 0.4438 0.8253; neighbours 1 P at 1.50 Å, 1 Li at 1.92 Å
O ×4 at 0.3911 0.3836 0.8600; neighbours 1 H at 1.00 Å, 1 P at 1.57 Å
Volume 179.0 Å³ per formula unit, formation energy -3128 kJ/mol

---

RbLiH4N2S2O6
Space group P-1 (No. 2), 64 atoms in the conventional cell
Cell: a = 7.732 Å, b = 9.695 Å, c = 10.744 Å, α = 109.04 °, β = 92.91 °, γ = 98.57 °
Rb ×2 at 0.7644 0.1045 0.1433; neighbours 10 O at 2.94–3.57 Å, 1 N at 3.09 Å
Rb ×2 at 0.2186 0.9037 0.3420; neighbours 10 O at 2.84–3.57 Å, 1 N at 3.73 Å
Li ×2 at 0.8925 0.7275 0.0513; neighbours 4 O at 1.89–1.92 Å
Li ×2 at 0.1196 0.2881 0.4576; neighbours 4 O at 1.89–1.93 Å
H ×2 at 0.5487 0.6481 0.8530; neighbours 1 N at 1.02 Å
H ×2 at 0.6936 0.5789 0.7496; neighbours 1 N at 1.02 Å
H ×2 at 0.5306 0.6550 0.3376; neighbours 1 N at 1.02 Å
H ×2 at 0.5319 0.6600 0.1811; neighbours 1 N at 1.02 Å
H ×2 at 0.5001 0.3175 0.3901; neighbours 1 N at 1.02 Å
H ×2 at 0.5609 0.1745 0.4250; neighbours 1 N at 1.02 Å
H ×2 at 0.2265 0.4948 0.7824; neighbours 1 N at 1.02 Å
H ×2 at 0.0278 0.5269 0.8268; neighbours 1 N at 1.02 Å
S ×2 at 0.7417 0.8245 0.8269; neighbours 3 O at 1.45–1.46 Å, 1 N at 1.64 Å
S ×2 at 0.7284 0.8361 0.3249; neighbours 3 O at 1.46 Å, 1 N at 1.64 Å
S ×2 at 0.7602 0.3783 0.5070; neighbours 3 O at 1.45 Å, 1 N at 1.65 Å
S ×2 at 0.2346 0.6071 0.9982; neighbours 3 O at 1.45 Å, 1 N at 1.64 Å
N ×2 at 0.6183 0.6598 0.7774; neighbours 2 H at 1.02 Å, 1 S at 1.64 Å
N ×2 at 0.6060 0.6712 0.2666; neighbours 2 H at 1.02 Å, 1 S at 1.64 Å
N ×2 at 0.5576 0.2850 0.4613; neighbours 2 H at 1.02 Å, 1 S at 1.65 Å, 1 Rb at 3.73 Å
N ×2 at 0.1592 0.5684 0.8428; neighbours 2 H at 1.02 Å, 1 S at 1.64 Å, 1 Rb at 3.09 Å
O ×2 at 0.6210 0.9283 0.8598; neighbours 1 S at 1.45 Å, 3 Rb at 2.95–3.30 Å
O ×2 at 0.8353 0.8303 0.7140; neighbours 1 S at 1.46 Å, 1 Li at 1.91 Å, 2 Rb at 2.91–3.26 Å
O ×2 at 0.8659 0.8415 0.9403; neighbours 1 S at 1.46 Å, 1 Li at 1.89 Å, 2 Rb at 3.00–3.06 Å
O ×2 at 0.6198 0.9503 0.3650; neighbours 1 S at 1.46 Å, 3 Rb at 3.05–3.35 Å
O ×2 at 0.8409 0.8337 0.4368; neighbours 1 S at 1.46 Å, 1 Li at 1.93 Å, 2 Rb at 2.98–3.19 Å
O ×2 at 0.8285 0.8482 0.2165; neighbours 1 S at 1.46 Å, 1 Li at 1.92 Å, 2 Rb at 2.94–3.14 Å
O ×2 at 0.7552 0.5148 0.4801; neighbours 1 S at 1.45 Å, 1 Li at 1.89 Å
O ×2 at 0.8750 0.2861 0.4280; neighbours 1 S at 1.46 Å, 1 Li at 1.90 Å, 2 Rb at 2.99–3.57 Å
O ×2 at 0.7948 0.3996 0.6470; neighbours 1 S at 1.46 Å, 1 Rb at 2.97 Å
O ×2 at 0.4207 0.6635 0.0055; neighbours 1 S at 1.45 Å, 1 Rb at 3.57 Å
O ×2 at 0.1382 0.7202 0.0723; neighbours 1 S at 1.46 Å, 1 Li at 1.92 Å, 2 Rb at 2.84–3.34 Å
O ×2 at 0.2029 0.4757 0.0372; neighbours 1 S at 1.46 Å, 1 Li at 1.90 Å
Volume 187.1 Å³ per formula unit, formation energy -1987 kJ/mol

---

LiH2NSO3
Space group Pca2_1 (No. 29), 64 atoms in the conventional cell
Cell: a = 15.949 Å, b = 5.033 Å, c = 8.334 Å
Li ×4 at 0.3905 0.4115 0.2747; neighbours 4 O at 1.85–1.93 Å
Li ×4 at 0.3570 0.9184 0.4776; neighbours 4 O at 1.88–1.99 Å
H ×4 at 0.3878 0.0930 0.9191; neighbours 1 N at 1.03 Å
H ×4 at 0.3074 0.4058 0.7426; neighbours 1 N at 1.02 Å
H ×4 at 0.4929 0.8823 0.0468; neighbours 1 O at 1.02 Å
H ×4 at 0.3832 0.7572 0.9033; neighbours 1 N at 1.03 Å
S ×4 at 0.4259 0.4336 0.6360; neighbours 3 O at 1.44–1.60 Å, 1 N at 1.52 Å
S ×4 at 0.3218 0.9006 0.1235; neighbours 3 O at 1.44–1.47 Å, 1 N at 1.65 Å
N ×4 at 0.3679 0.4256 0.7802; neighbours 1 H at 1.02 Å, 1 S at 1.52 Å
N ×4 at 0.3932 0.9153 0.9802; neighbours 2 H at 1.03 Å, 1 S at 1.65 Å
O ×4 at 0.4461 0.1361 0.5809; neighbours 1 H at 1.02 Å, 1 S at 1.60 Å, 1 Li at 1.99 Å
O ×4 at 0.5063 0.5458 0.6754; neighbours 1 S at 1.44 Å, 1 Li at 1.85 Å
O ×4 at 0.3891 0.5518 0.4906; neighbours 1 S at 1.47 Å, 2 Li at 1.92–1.93 Å
O ×4 at 0.3123 0.6217 0.1604; neighbours 1 S at 1.44 Å, 1 Li at 1.89 Å
O ×4 at 0.3583 0.0475 0.2582; neighbours 1 S at 1.47 Å, 2 Li at 1.91–1.94 Å
O ×4 at 0.2455 0.0249 0.0675; neighbours 1 S at 1.45 Å, 1 Li at 1.88 Å
Volume 83.6 Å³ per formula unit, formation energy -938 kJ/mol

---

LiH4NSO4
Space group Pca2_1 (No. 29), 88 atoms in the conventional cell
Cell: a = 10.206 Å, b = 4.902 Å, c = 16.904 Å
Li ×4 at 0.5262 0.5473 0.4998; neighbours 4 O at 1.90–1.95 Å
Li ×4 at 0.7246 0.0476 0.4965; neighbours 4 O at 1.90–1.95 Å
H ×4 at 0.7368 0.5135 0.2731; neighbours 1 N at 1.03 Å
H ×4 at 0.6294 0.4798 0.3486; neighbours 1 N at 1.03 Å
H ×4 at 0.7836 0.3746 0.3592; neighbours 1 N at 1.03 Å
H ×4 at 0.7496 0.7087 0.3548; neighbours 1 N at 1.02 Å
H ×4 at 0.5145 0.0260 0.7229; neighbours 1 N at 1.03 Å
H ×4 at 0.6219 0.9816 0.6477; neighbours 1 N at 1.03 Å
H ×4 at 0.5011 0.2081 0.6393; neighbours 1 N at 1.02 Å
H ×4 at 0.9678 0.1265 0.6383; neighbours 1 N at 1.03 Å
S ×4 at 0.7737 0.5461 0.5973; neighbours 4 O at 1.46–1.48 Å
S ×4 at 0.9771 0.9549 0.3990; neighbours 4 O at 1.46–1.48 Å
N ×4 at 0.7249 0.5200 0.3337; neighbours 4 H at 1.02 Å
N ×4 at 0.5263 0.0223 0.6623; neighbours 4 H at 1.02 Å
O ×4 at 0.7646 0.8452 0.5893; neighbours 1 S at 1.48 Å, 1 Li at 1.90 Å
O ×4 at 0.6992 0.4174 0.5320; neighbours 1 S at 1.48 Å, 2 Li at 1.93–1.95 Å
O ×4 at 0.7202 0.4602 0.6734; neighbours 1 S at 1.46 Å
O ×4 at 0.9134 0.4661 0.5911; neighbours 1 S at 1.48 Å, 1 Li at 1.93 Å
O ×4 at 0.9865 0.6556 0.4068; neighbours 1 S at 1.48 Å, 1 Li at 1.90 Å
O ×4 at 0.5513 0.9174 0.4647; neighbours 1 S at 1.48 Å, 2 Li at 1.93–1.95 Å
O ×4 at 0.5310 0.9577 0.3233; neighbours 1 S at 1.46 Å
O ×4 at 0.8374 0.0341 0.4052; neighbours 1 S at 1.48 Å, 1 Li at 1.93 Å
Volume 105.7 Å³ per formula unit, formation energy -1398 kJ/mol

---

LiH4NSeO4
Space group Pna2_1 (No. 33), 44 atoms in the conventional cell
Cell: a = 17.198 Å, b = 5.313 Å, c = 5.060 Å
Li ×4 at 0.9996 0.6844 0.8531; neighbours 4 O at 1.91–1.96 Å
H ×4 at 0.7225 0.2299 0.8184; neighbours 1 N at 1.03 Å
H ×4 at 0.6514 0.0109 0.8209; neighbours 1 N at 1.03 Å
H ×4 at 0.6414 0.2720 0.0042; neighbours 1 N at 1.03 Å
H ×4 at 0.8635 0.7862 0.1751; neighbours 1 N at 1.02 Å
Se ×4 at 0.9007 0.1947 0.8591; neighbours 4 O at 1.62–1.64 Å
N ×4 at 0.8367 0.6999 0.3306; neighbours 4 H at 1.02 Å
O ×4 at 0.1805 0.6963 0.2439; neighbours 1 Se at 1.62 Å
O ×4 at 0.5918 0.3914 0.2992; neighbours 1 Se at 1.64 Å, 1 Li at 1.94 Å
O ×4 at 0.5949 0.7302 0.6802; neighbours 1 Se at 1.64 Å, 1 Li at 1.91 Å
O ×4 at 0.0257 0.6546 0.2251; neighbours 1 Se at 1.64 Å, 2 Li at 1.94–1.96 Å
Volume 115.6 Å³ per formula unit, formation energy -1076 kJ/mol